## Mixtures of solids and their lowest-energy products at 0 K (computed)

ThBr4 + In: no products of lower energy found

Gd2Se3 + Ag: no products of lower energy found

TiF4 + PdF2: no products of lower energy found

YBr3 + Mn: no products of lower energy found

PbSe2 + Sn = PbSe + SnSe
Formation energies (kcal/mol): PbSe2 -22; Sn 0; PbSe -23; SnSe -23.
ΔE = 1×(-23) + 1×(-23) − 1×(-22) − 1×(0) = -24 ± 4 kcal/mol

CCl3 + YbCl3: no products of lower energy found

AsCl5 + BiCl3: no products of lower energy found

EuO + Ce2O3: no products of lower energy found


LiF + WF6: no products of lower energy found
3 Ag2O + 2 Nd ⟶ 6 Ag + Nd2O3   -407 ± 5 kcal/mol
PdI2 + Tc: no products of lower energy found


3 PuO2 + 4 Dy ⟶ 3 Pu + 2 Dy2O3
Formation energies (kJ/mol): PuO2 -1044; Dy 0; Pu 0; Dy2O3 -1871.
ΔE = 3×(0) + 2×(-1871) − 3×(-1044) − 4×(0) = -610 ± 20 kJ/mol

Cs2S + Sc2S3: no products of lower energy found

3 AgI + Tm ⟶ 3 Ag + TmI3
Formation energies (kJ/mol): AgI -62.3; Tm 0.0; Ag 0.0; TmI3 -571.9.
ΔE = 3×(0.0) + 1×(-571.9) − 3×(-62.3) − 1×(0.0) ≈ -385 ± 13 kJ/mol